## Relaxed crystal structures (calculated, machine-learned potential, ±3 kJ/mol per atom)

### Pd7Se2
Space group P2_1/c (No. 14), 18 atoms in the conventional cell
Cell: a = 5.488 Å, b = 5.346 Å, c = 9.367 Å, β = 93.40 °
Pd ×4; neighbours 2 Se at 2.46–2.52 Å
Pd ×4; neighbours 3 Se at 2.45–2.85 Å
Pd ×4; neighbours 2 Se at 2.45–2.47 Å
Pd ×2; neighbours 2 Se at 2.43 Å
Se ×4; neighbours 8 Pd at 2.43–2.85 Å
Volume 137.2 Å³ per formula unit, formation energy −175 kJ/mol

### LiEr4Zr4O14
Space group Pm (No. 6), 23 atoms in the conventional cell
Cell: a = 7.761 Å, b = 3.488 Å, c = 10.635 Å, β = 93.18 °
Li ×1; neighbours 6 O at 1.80–2.32 Å
Er ×1; neighbours 6 O at 2.15–2.52 Å
Er ×1; neighbours 6 O at 2.16–2.30 Å
Er ×1; neighbours 6 O at 2.26–2.31 Å
Er ×1; neighbours 6 O at 2.07–2.59 Å
Zr ×1; neighbours 7 O at 2.09–2.21 Å
Zr ×1; neighbours 7 O at 2.09–2.22 Å
Zr ×1; neighbours 7 O at 2.09–2.27 Å
Zr ×1; neighbours 7 O at 2.09–2.24 Å
O ×1; neighbours 2 Zr at 2.19 Å, 2 Er at 2.25 Å
O ×1; neighbours 3 Er at 2.15 Å
O ×1; neighbours 2 Er at 2.18 Å, 2 Zr at 2.20–2.24 Å
O ×1; neighbours 4 Zr at 2.11–2.22 Å
O ×1; neighbours 2 Zr at 2.09 Å, 2 Li at 2.32 Å, 1 Er at 2.59 Å
O ×1; neighbours 3 Zr at 2.18 Å, 1 Er at 2.41 Å
O ×1; neighbours 3 Zr at 2.09–2.27 Å, 1 Er at 2.27 Å
O ×1; neighbours 1 Li at 1.80 Å, 3 Zr at 2.09–2.17 Å
O ×1; neighbours 2 Er at 2.07 Å, 1 Zr at 2.09 Å, 1 Li at 2.18 Å
O ×1; neighbours 2 Li at 2.17 Å, 1 Zr at 2.21 Å, 3 Er at 2.32–2.50 Å
O ×1; neighbours 1 Zr at 2.09 Å, 3 Er at 2.18–2.26 Å
O ×1; neighbours 1 Zr at 2.18 Å, 3 Er at 2.27–2.30 Å
O ×1; neighbours 2 Zr at 2.20 Å, 2 Er at 2.31–2.52 Å
O ×1; neighbours 3 Zr at 2.15–2.16 Å, 1 Er at 2.28 Å
Volume 287.5 Å³ per formula unit, formation energy −7926 kJ/mol

### MgHoSe3
Space group P-1 (No. 2), 10 atoms in the conventional cell
Cell: a = 5.840 Å, b = 7.064 Å, c = 7.153 Å, α = 111.89 °, β = 97.02 °, γ = 113.66 °
Ho ×2; neighbours 7 Se at 2.83–3.32 Å
Mg ×2; neighbours 6 Se at 2.67–2.72 Å
Se ×2; neighbours 2 Mg at 2.68–2.70 Å, 2 Ho at 2.89 Å
Se ×2; neighbours 2 Mg at 2.67–2.69 Å, 2 Ho at 2.88–2.90 Å
Se ×2; neighbours 2 Mg at 2.67–2.72 Å, 3 Ho at 2.83–3.32 Å
Volume 118.8 Å³ per formula unit, formation energy −716 kJ/mol

### Li5Fe3O2F10
Space group P1 (No. 1), 20 atoms in the conventional cell
Cell: a = 5.032 Å, b = 5.399 Å, c = 8.755 Å, α = 73.60 °, β = 89.97 °, γ = 62.92 °
Li ×1; neighbours 6 F at 1.84–2.25 Å
Li ×1; neighbours 2 O at 1.92–2.05 Å, 3 F at 1.94–2.19 Å
Li ×1; neighbours 6 F at 1.95–2.12 Å
Li ×1; neighbours 5 F at 1.92–2.36 Å, 1 O at 1.96 Å
Li ×1; neighbours 5 F at 1.90–2.18 Å, 1 O at 2.18 Å
Fe ×1; neighbours 2 O at 1.83–1.89 Å, 4 F at 1.99–2.15 Å
Fe ×1; neighbours 6 F at 1.87–2.04 Å
Fe ×1; neighbours 2 O at 1.86–1.90 Å, 4 F at 1.97–2.09 Å
O ×1; neighbours 2 Fe at 1.86–1.89 Å, 2 Li at 1.96–2.05 Å
O ×1; neighbours 2 Fe at 1.83–1.90 Å, 2 Li at 1.92–2.18 Å
F ×1; neighbours 3 Li at 1.84–2.06 Å, 1 Fe at 2.06 Å
F ×1; neighbours 2 Fe at 2.00–2.04 Å, 2 Li at 2.12–2.36 Å
F ×1; neighbours 1 Fe at 1.94 Å, 3 Li at 1.94–2.17 Å
F ×1; neighbours 1 Fe at 1.90 Å, 3 Li at 1.92–2.20 Å
F ×1; neighbours 2 Fe at 1.98–2.15 Å, 2 Li at 1.99–2.19 Å
F ×1; neighbours 1 Fe at 1.91 Å, 3 Li at 1.93–2.26 Å
F ×1; neighbours 2 Li at 1.98–2.18 Å, 2 Fe at 1.99–2.09 Å
F ×1; neighbours 1 Fe at 1.87 Å, 3 Li at 1.99–2.25 Å
F ×1; neighbours 2 Fe at 1.96–2.10 Å, 1 Li at 2.00 Å
F ×1; neighbours 3 Li at 1.90–2.08 Å, 1 Fe at 1.97 Å
Volume 200.8 Å³ per formula unit, formation energy −5170 kJ/mol